Relaxed crystal structure (calculated, ±0.05 eV per atom)

### La18Co28In3
Space group I4/mmm (No. 139), 98 atoms in the conventional cell
Cell: a = 14.247 Å, c = 9.816 Å
La ×4 at 0.5000 0.0000 0.5000; neighbours 16 Co at 3.12–3.20 Å, 6 La at 3.65–4.91 Å
La ×8 at 0.5000 0.2717 0.5000; neighbours 8 Co at 2.95–3.48 Å, 9 La at 3.59–4.91 Å, 2 In at 3.61 Å
La ×16 at 0.3376 0.3376 0.7621; neighbours 8 Co at 2.98–3.69 Å, 2 In at 3.42–4.02 Å, 9 La at 3.49–5.14 Å
La ×8 at 0.2439 0.0000 0.5000; neighbours 8 Co at 2.93–3.66 Å, 1 In at 3.47 Å, 9 La at 3.49–4.91 Å
In ×2 at 0.5000 0.5000 0.0000; neighbours 2 In at 3.33 Å, 12 La at 3.47–4.02 Å
In ×4 at 0.0000 0.0000 0.1603; neighbours 2 In at 3.15–3.33 Å, 8 La at 3.42–3.61 Å
Co ×32 at 0.3560 0.8505 0.6243; neighbours 5 Co at 2.40–2.47 Å, 5 La at 2.93–3.20 Å
Co ×16 at 0.5000 0.1356 0.2495; neighbours 6 Co at 2.40–2.73 Å, 6 La at 2.99–3.69 Å
Co ×8 at 0.2563 0.2563 0.5000; neighbours 4 Co at 2.41 Å, 8 La at 3.01–3.66 Å
Volume 996.2 Å³ per formula unit, formation energy -5.30 eV per formula unit

---

BaLaMnInO6 polymorphs (±6 kJ/mol)

A) Pnc2, 129.2 Å³ per formula unit, relative energy 0.0 kJ/mol
   Ba: 12 O at 2.69–3.11 Å
   La: 12 O at 2.35–3.38 Å
   Mn: 6 O at 1.82–2.25 Å
   In: 6 O at 2.09–2.17 Å
   O: 0 to 2 Mn at 1.82–2.25 Å, 0 to 4 La at 2.35–3.38 Å, 0 to 4 Ba at 2.69–3.11 Å, 0 to 2 In at 2.09–2.17 Å
B) F-43m, 144.0 Å³ per formula unit, relative energy 497.8 kJ/mol
   Ba: 12 O at 2.95 Å
   La: 6 O at 2.30 Å
   Mn: 6 O at 1.86 Å
   In: 12 O at 2.95 Å
   O: 1 Mn at 1.86 Å, 1 La at 2.30 Å, 2 Ba at 2.95 Å, 2 In at 2.95 Å
C) F-43m, 126.6 Å³ per formula unit, relative energy 9.2 kJ/mol
   Ba: 12 O at 2.82 Å
   La: 12 O at 2.82 Å
   Mn: 6 O at 1.89 Å
   In: 6 O at 2.10 Å
   O: 1 Mn at 1.89 Å, 1 In at 2.10 Å, 2 La at 2.82 Å, 2 Ba at 2.82 Å

---

Na3LaInP3O12 polymorphs (±7 meV/atom)

A) P1, 264.8 Å³ per formula unit, relative energy 6 meV/atom; a = 9.025 Å, b = 9.179 Å, c = 12.788 Å, α = 89.6 °, β = 89.6 °, γ = 90.0 °
   Na: 5 to 9 O at 2.20–3.01 Å
   La: 8 O at 2.22–3.06 Å
   In: 6 O at 2.04–2.26 Å
   P: 4 O at 1.50–1.58 Å
   O: 1 P at 1.50–1.58 Å, 0 to 3 Na at 2.20–3.01 Å, 0 to 2 La at 2.22–3.06 Å, 0 to 1 In at 2.04–2.26 Å
B) P1, 264.1 Å³ per formula unit, relative energy 0 meV/atom; a = 9.031 Å, b = 9.144 Å, c = 22.048 Å, α = 89.9 °, β = 89.7 °, γ = 60.5 °
   Na: 5 to 8 O at 2.19–3.05 Å
   La: 7 to 8 O at 2.22–3.29 Å
   In: 6 O at 2.04–2.24 Å
   P: 4 O at 1.51–1.58 Å
   O: 1 P at 1.51–1.58 Å, 0 to 2 La at 2.22–3.29 Å, 0 to 3 Na at 2.19–3.05 Å, 0 to 1 In at 2.04–2.24 Å

---

La2Ni2In polymorphs (±3 kJ/mol)

1) Pbam, 113.8 Å³ per formula unit, relative energy 0.0 kJ/mol
   La: 6 Ni at 2.93–3.05 Å, 4 In at 3.37 Å, 7 La at 3.87–4.04 Å
   La: 6 Ni at 2.98–3.08 Å, 4 In at 3.46 Å, 7 La at 3.87–4.04 Å
   In: 3 Ni at 2.90–3.07 Å, 8 La at 3.37–3.47 Å
   Ni: 2 Ni at 2.45–2.52 Å, 1 In at 2.90 Å, 6 La at 2.96–3.08 Å
   Ni: 1 Ni at 2.52 Å, 6 La at 2.93–3.05 Å, 2 In at 2.95–3.07 Å
2) P4/mbm, 112.3 Å³ per formula unit, relative energy 2.6 kJ/mol
   La: 6 Ni at 2.93–3.01 Å, 4 In at 3.41 Å, 7 La at 3.83–3.95 Å
   In: 4 Ni at 3.04 Å, 8 La at 3.41 Å
   Ni: 1 Ni at 2.55 Å, 6 La at 2.93–3.01 Å, 2 In at 3.04 Å

---

Relaxed crystal structure (±0.05 eV/atom)

La3In
Space group Pm-3m (No. 221), 4 atoms in the conventional cell
Cell: a = 5.038 Å
La ×3 at 0.5000 0.5000 0.0000
In ×1 at 0.0000 0.0000 0.0000
Volume 127.9 Å³ per formula unit, formation energy -0.352 eV/atom
Same arrangement of atoms: Th3U, Cs3Pt, Pm3Ge, Th3Pb

---

Isostructural LaZIn, Z = Ni, Pd and Pt, P-62m (No. 189) (±5 kJ/mol per atom)

| compound | a (Å) | c (Å) | volume per formula unit (Å³) | Z–In distance (Å) | energy of formation (kJ/mol) |
| --- | --- | --- | --- | --- | --- |
| LaNiIn | 7.536 | 4.046 | 66.3 | 2.72 | -155 |
| LaPdIn | 7.711 | 4.090 | 70.2 | 2.79 | -258 |
| LaPtIn | 7.684 | 4.091 | 69.7 | 2.79 | -294 |

---

Relaxed crystal structures (±1.2 kcal/mol per atom)

LaZnIn
Space group P6_3mc (No. 186), 6 atoms in the conventional cell
Cell: a = 4.738 Å, c = 7.769 Å
La ×2; neighbours 6 Zn at 3.17–3.56 Å, 6 In at 3.25–3.47 Å, 8 La at 3.88–4.74 Å
Zn ×2; neighbours 3 In at 2.79 Å, 6 La at 3.17–3.56 Å
In ×2; neighbours 3 Zn at 2.79 Å, 6 La at 3.25–3.47 Å
Volume 75.5 Å³ per formula unit, formation energy -40 kcal/mol
Same arrangement of atoms: SmAuGe, YbCuBi, PrAuGe, CeAgGe

ScAl2
Space group Fd-3m (No. 227), 24 atoms in the conventional cell
Cell: a = 7.547 Å
Sc ×8; neighbours 12 Al at 3.13 Å, 4 Sc at 3.27 Å
Al ×16; neighbours 6 Al at 2.67 Å, 6 Sc at 3.13 Å
Volume 53.7 Å³ per formula unit, formation energy -34 kcal/mol
Same arrangement of atoms: Be2Ta, LaAl2, Au2Pb, EuRh2

Li2PtH2
Space group Immm (No. 71), 10 atoms in the conventional cell
Cell: a = 2.989 Å, b = 3.176 Å, c = 10.040 Å
Li ×4; neighbours 5 H at 1.96–2.19 Å
H ×4; neighbours 1 Pt at 1.65 Å, 5 Li at 1.96–2.19 Å
Pt ×2; neighbours 2 H at 1.65 Å
Volume 47.7 Å³ per formula unit, formation energy -53 kcal/mol

Ta2NbRh
Space group Fm-3m (No. 225), 16 atoms in the conventional cell
Cell: a = 6.412 Å
Ta ×8; neighbours 4 Rh at 2.78 Å, 4 Nb at 2.78 Å, 6 Ta at 3.21 Å
Nb ×4; neighbours 8 Ta at 2.78 Å, 6 Rh at 3.21 Å
Rh ×4; neighbours 8 Ta at 2.78 Å, 6 Nb at 3.21 Å
Volume 65.9 Å³ per formula unit, formation energy -26 kcal/mol
Same arrangement of atoms: TmLuPd2, TiNi2Zn, Pt2CuGa, ScHfPd2

Sr2MoO4
Space group I4/mmm (No. 139), 14 atoms in the conventional cell
Cell: a = 3.897 Å, c = 12.810 Å
Sr ×4; neighbours 9 O at 2.42–2.76 Å
Mo ×2; neighbours 6 O at 1.95–2.09 Å
O ×4; neighbours 2 Mo at 1.95 Å, 4 Sr at 2.72 Å
O ×4; neighbours 1 Mo at 2.09 Å, 5 Sr at 2.42–2.76 Å
Volume 97.3 Å³ per formula unit, formation energy -444 kcal/mol
Same arrangement of atoms: Ca2MnO4, Eu2ZrO4, Cs2TmCl4, Sr2CoO4

CoZrO3
Space group R-3 (No. 148), 30 atoms in the conventional cell
Cell: a = 5.345 Å, c = 13.981 Å
Zr ×6; neighbours 6 O at 2.03–2.19 Å
Co ×6; neighbours 6 O at 2.08–2.20 Å
O ×18; neighbours 2 Zr at 2.03–2.19 Å, 2 Co at 2.08–2.20 Å
Volume 57.7 Å³ per formula unit, formation energy -308 kcal/mol
Same arrangement of atoms: LiMnF3, MnTiO3, MnZrO3, CoPbO3

---

Relaxed crystal structures (±5 kJ/mol per atom)

La2Ni2In
Space group P4/mbm (No. 127), 10 atoms in the conventional cell
Cell: a = 7.602 Å, c = 3.887 Å
La ×4; neighbours 6 Ni at 2.93–3.01 Å, 4 In at 3.41 Å, 7 La at 3.83–3.95 Å
In ×2; neighbours 4 Ni at 3.04 Å, 8 La at 3.41 Å
Ni ×4; neighbours 1 Ni at 2.55 Å, 6 La at 2.93–3.01 Å, 2 In at 3.04 Å
Volume 112.3 Å³ per formula unit, formation energy -221 kJ/mol
Same arrangement of atoms: Ho2Pd2Cd, Y2Ni2In, Nd2Ni2In, Sm2Cu2Cd

MgLaCu
Space group P-62m (No. 189), 9 atoms in the conventional cell
Cell: a = 7.751 Å, c = 4.102 Å
La ×3; neighbours 5 Cu at 3.10–3.22 Å, 6 Mg at 3.40–3.47 Å, 6 La at 4.04–4.10 Å
Mg ×3; neighbours 4 Cu at 2.74–3.04 Å, 2 Mg at 3.15 Å, 6 La at 3.40–3.47 Å
Cu ×2; neighbours 3 Mg at 3.04 Å, 6 La at 3.10 Å
Cu ×1; neighbours 6 Mg at 2.74 Å, 3 La at 3.22 Å
Volume 71.1 Å³ per formula unit, formation energy -49 kJ/mol
Same arrangement of atoms: MgYCu, TbPtSn, PrAuCd, MgTbAg

Tm2Pt9Ge3
Space group C2/c (No. 15), 56 atoms in the conventional cell
Cell: a = 13.257 Å, b = 7.738 Å, c = 9.895 Å, β = 116.82 °
Tm ×8; neighbours 11 Pt at 2.90–3.19 Å, 6 Ge at 3.26–3.41 Å, 3 Tm at 4.42–4.49 Å
Ge ×4; neighbours 8 Pt at 2.45–2.68 Å, 4 Tm at 3.36–3.41 Å
Ge ×8; neighbours 8 Pt at 2.42–2.87 Å, 4 Tm at 3.26–3.37 Å
Pt ×8; neighbours 2 Ge at 2.42–2.45 Å, 8 Pt at 2.72–3.31 Å, 2 Tm at 3.06–3.19 Å
Pt ×8; neighbours 3 Ge at 2.48–2.68 Å, 6 Pt at 2.72–3.02 Å, 3 Tm at 2.91–3.01 Å
Pt ×4; neighbours 2 Ge at 2.44 Å, 8 Pt at 2.70–3.31 Å, 2 Tm at 3.13 Å
Pt ×8; neighbours 3 Ge at 2.57–2.87 Å, 9 Pt at 2.76–3.31 Å, 2 Tm at 2.97 Å
Pt ×8; neighbours 3 Ge at 2.50–2.68 Å, 6 Pt at 2.70–3.10 Å, 3 Tm at 2.90–2.96 Å
Volume 226.5 Å³ per formula unit, formation energy -1076 kJ/mol

CaGa4
Space group C2/m (No. 12), 10 atoms in the conventional cell
Cell: a = 6.144 Å, b = 6.078 Å, c = 6.071 Å, β = 118.50 °
Ca ×2; neighbours 16 Ga at 3.20–3.53 Å, 4 Ca at 4.32 Å
Ga ×4; neighbours 5 Ga at 2.46–2.65 Å, 4 Ca at 3.20–3.42 Å
Ga ×4; neighbours 5 Ga at 2.57–2.77 Å, 4 Ca at 3.34–3.53 Å
Volume 99.6 Å³ per formula unit, formation energy -189 kJ/mol

CsPr3
Space group I4/mmm (No. 139), 8 atoms in the conventional cell
Cell: a = 5.322 Å, c = 10.753 Å
Cs ×2; neighbours 14 Pr at 3.76–5.38 Å, 4 Cs at 5.32 Å
Pr ×4; neighbours 8 Pr at 3.76–3.78 Å, 4 Cs at 3.78 Å
Pr ×2; neighbours 6 Cs at 3.76–5.38 Å, 8 Pr at 3.78 Å
Volume 152.3 Å³ per formula unit, formation energy 231 kJ/mol
Same arrangement of atoms: CsNd3

PbAs2O4
Space group P2_1/c (No. 14), 28 atoms in the conventional cell
Cell: a = 6.993 Å, b = 11.725 Å, c = 6.097 Å, β = 113.04 °
As ×4; neighbours 3 O at 1.74–1.81 Å
As ×4; neighbours 3 O at 1.74–1.82 Å
Pb ×4; neighbours 4 O at 2.24–2.48 Å
O ×4; neighbours 2 As at 1.79–1.82 Å
O ×4; neighbours 2 As at 1.81 Å
O ×4; neighbours 1 As at 1.74 Å, 2 Pb at 2.30–2.48 Å
O ×4; neighbours 1 As at 1.74 Å, 2 Pb at 2.24–2.46 Å
Volume 115.0 Å³ per formula unit, formation energy -927 kJ/mol